# Crystal structures of Li3Ti3VO8 (calculated, ±7 meV/atom)

A) P2_1, 144.2 Å³ per formula unit, energy above the lowest 14 meV/atom; a = 5.918 Å, b = 5.851 Å, c = 8.329 Å, β = 91.1 °
   Li: 6 O at 2.08–2.27 Å
   Ti: 6 O at 1.95–2.08 Å, 0 to 1 Ti at 2.78 Å
   V: 6 O at 1.98–2.00 Å
   O: 2 to 3 Ti at 1.95–2.08 Å, 2 to 3 Li at 2.08–2.27 Å, 0 to 1 V at 1.98–2.00 Å
B) C2/m, 144.8 Å³ per formula unit, energy above the lowest 0 meV/atom; a = 10.175 Å, b = 5.846 Å, c = 5.955 Å, β = 125.2 °
   Li: 6 O at 2.09–2.18 Å
   Ti: 6 O at 1.95–2.04 Å
   V: 6 O at 2.07 Å
   O: 2 to 3 Ti at 1.95–2.04 Å, 2 to 3 Li at 2.09–2.18 Å, 0 to 1 V at 2.07 Å
C) R-3m, 143.7 Å³ per formula unit, energy above the lowest 17 meV/atom; a = 5.841 Å, c = 14.588 Å
   Li: 6 O at 2.12–2.16 Å
   Ti: 6 O at 2.01–2.04 Å
   V: 6 O at 1.99 Å
   O: 2 to 3 Ti at 2.01–2.04 Å, 2 to 3 Li at 2.12–2.16 Å, 0 to 1 V at 1.99 Å

# Relaxed crystal structures (±0.03 eV/atom)

### Mg14TiVO16
Space group Pmmm (No. 47), 32 atoms in the conventional cell
Cell: a = 4.212 Å, b = 8.429 Å, c = 8.434 Å
Mg ×1 at 0.5000 0.0000 0.0000
Mg ×1 at 0.5000 0.5000 0.0000
Mg ×2 at 0.0000 0.7525 0.5000
Mg ×2 at 0.0000 0.7502 0.0000
Mg ×2 at 0.0000 0.0000 0.2485
Mg ×2 at 0.0000 0.5000 0.2472
Mg ×4 at 0.5000 0.7501 0.2480
Ti ×1 at 0.5000 0.5000 0.5000
V ×1 at 0.5000 0.0000 0.5000
O ×2 at 0.5000 0.0000 0.2452
O ×2 at 0.5000 0.5000 0.2412
O ×4 at 0.0000 0.7502 0.2508
O ×1 at 0.0000 0.0000 0.5000
O ×1 at 0.0000 0.5000 0.5000
O ×1 at 0.0000 0.0000 0.0000
O ×1 at 0.0000 0.5000 0.0000
O ×2 at 0.5000 0.7513 0.5000
O ×2 at 0.5000 0.7510 0.0000
Volume 299.4 Å³ per formula unit, formation energy -2.991 eV/atom

### MgTi3V5O16
Space group P1 (No. 1), 25 atoms in the conventional cell
Cell: a = 5.806 Å, b = 5.808 Å, c = 9.521 Å, α = 89.75 °, β = 89.43 °, γ = 60.26 °
Mg ×1 at 0.9827 0.0170 0.0100
Ti ×1 at 0.2066 0.6710 0.7768
Ti ×1 at 0.6339 0.1288 0.7722
Ti ×1 at 0.8980 0.7742 0.2979
V ×1 at 0.3285 0.3331 0.5060
V ×1 at 0.0971 0.2400 0.7574
V ×1 at 0.6691 0.6521 0.0234
V ×1 at 0.8114 0.3291 0.3132
V ×1 at 0.3658 0.8574 0.2867
O ×1 at 0.2042 0.6566 0.3984
O ×1 at 0.4818 0.4660 0.6592
O ×1 at 0.3024 0.3419 0.8762
O ×1 at 0.9805 0.0026 0.6858
O ×1 at 0.0114 0.0029 0.2022
O ×1 at 0.6757 0.1639 0.4008
O ×1 at 0.0068 0.5053 0.6529
O ×1 at 0.4438 0.0422 0.6555
O ×1 at 0.8222 0.8427 0.9031
O ×1 at 0.1674 0.1781 0.3968
O ×1 at 0.5256 0.9598 0.1696
O ×1 at 0.9720 0.5210 0.1694
O ×1 at 0.6818 0.6708 0.4004
O ×1 at 0.3185 0.8316 0.9032
O ×1 at 0.5407 0.5202 0.1717
O ×1 at 0.8145 0.3334 0.8955
Volume 278.7 Å³ per formula unit, formation energy -2.710 eV/atom

### MgTiVO4
Space group I-4m2 (No. 119), 14 atoms in the conventional cell
Cell: a = 4.086 Å, c = 8.347 Å
Mg ×2 at 0.0000 0.5000 0.2500
Ti ×2 at 0.5000 0.0000 0.2500
V ×2 at 0.0000 0.0000 0.5000
O ×4 at 0.0000 0.5000 0.5086
O ×4 at 0.5000 0.5000 0.2402
Volume 69.7 Å³ per formula unit, formation energy -2.809 eV/atom